# Relaxed crystal structures (calculated, ±0.04 eV/atom)

### Rb2UMo2O11
Space group P2_1/c (No. 14), 64 atoms in the conventional cell
Cell: a = 7.867 Å, b = 10.869 Å, c = 13.433 Å, β = 96.15 °
Rb ×4 at 0.7598 0.0711 0.1276; neighbours 9 O at 2.85–3.54 Å
Rb ×4 at 0.0663 0.3457 0.9167; neighbours 8 O at 2.76–3.46 Å
U ×4 at 0.5332 0.2563 0.8546; neighbours 7 O at 1.80–2.39 Å
Mo ×4 at 0.4952 0.3999 0.0953; neighbours 5 O at 1.71–2.39 Å
Mo ×4 at 0.2365 0.4502 0.6502; neighbours 4 O at 1.73–1.82 Å
O ×4 at 0.0907 0.4902 0.7333; neighbours 1 Mo at 1.74 Å, 2 Rb at 2.91–2.94 Å
O ×4 at 0.4067 0.3572 0.7128; neighbours 1 Mo at 1.81 Å, 1 U at 2.33 Å, 1 Rb at 3.21 Å
O ×4 at 0.3196 0.5814 0.5871; neighbours 1 Mo at 1.82 Å, 1 U at 2.32 Å, 1 Rb at 2.89 Å
O ×4 at 0.1200 0.3661 0.5572; neighbours 1 Mo at 1.73 Å, 3 Rb at 2.98–3.54 Å
O ×4 at 0.2775 0.3915 0.0920; neighbours 1 Mo at 1.71 Å, 1 Rb at 2.78 Å
O ×4 at 0.5915 0.2778 0.0301; neighbours 1 Mo at 1.80 Å, 1 U at 2.36 Å, 1 Rb at 2.85 Å
O ×4 at 0.5739 0.3735 0.2218; neighbours 1 Mo at 1.77 Å, 1 U at 2.32 Å
O ×4 at 0.5724 0.5575 0.0793; neighbours 2 Mo at 1.84–2.39 Å, 1 U at 2.39 Å, 1 Rb at 3.03 Å
O ×4 at 0.7294 0.3335 0.8344; neighbours 1 U at 1.80 Å, 2 Rb at 2.76–3.00 Å
O ×4 at 0.3319 0.1834 0.8700; neighbours 1 U at 1.80 Å, 2 Rb at 2.86 Å
O ×4 at 0.9198 0.3423 0.1317; neighbours 3 Rb at 3.20–3.46 Å
Volume 285.5 Å³ per formula unit, formation energy -2.164 eV/atom

---

### RbYMo2O8
Space group C2/c (No. 15), 48 atoms in the conventional cell
Cell: a = 10.564 Å, b = 10.306 Å, c = 7.650 Å, β = 130.79 °
Rb ×4 at 0.0000 0.1940 0.2500; neighbours 12 O at 2.78–3.23 Å
Y ×4 at 0.0000 0.7688 0.2500; neighbours 8 O at 2.25–2.61 Å
Mo ×8 at 0.8051 0.4994 0.2622; neighbours 6 O at 1.74–2.41 Å
O ×8 at 0.8120 0.4224 0.0656; neighbours 2 Mo at 1.74–2.41 Å, 2 Rb at 2.78 Å
O ×8 at 0.2701 0.6585 0.3726; neighbours 1 Mo at 1.82 Å, 2 Y at 2.37–2.61 Å, 1 Rb at 3.14 Å
O ×8 at 0.0254 0.6082 0.4709; neighbours 2 Mo at 1.96–2.09 Å, 1 Y at 2.25 Å, 1 Rb at 3.09 Å
O ×8 at 0.6274 0.4245 0.1957; neighbours 1 Mo at 1.77 Å, 1 Y at 2.30 Å, 2 Rb at 2.99–3.23 Å
Volume 157.6 Å³ per formula unit, formation energy -2.580 eV/atom

---

### Rb8ZrMo6O24
Space group C2/m (No. 12), 78 atoms in the conventional cell
Cell: a = 9.868 Å, b = 18.722 Å, c = 7.900 Å, β = 107.47 °
Rb ×4 at 0.2934 0.5000 0.3454; neighbours 8 O at 2.73–3.17 Å
Rb ×4 at 0.5000 0.1616 0.5000; neighbours 10 O at 2.87–3.35 Å
Rb ×8 at 0.3098 0.1737 0.8952; neighbours 10 O at 2.77–3.62 Å
Zr ×2 at 0.5000 0.5000 0.0000; neighbours 6 O at 2.09–2.11 Å
Mo ×8 at 0.3997 0.3423 0.7050; neighbours 4 O at 1.73–1.84 Å
Mo ×4 at 0.6080 0.0000 0.7902; neighbours 4 O at 1.74–1.85 Å
O ×8 at 0.4942 0.4239 0.8050; neighbours 1 Mo at 1.84 Å, 1 Zr at 2.09 Å, 2 Rb at 3.05–3.49 Å
O ×8 at 0.5090 0.2675 0.7687; neighbours 1 Mo at 1.75 Å, 4 Rb at 2.89–3.24 Å
O ×8 at 0.2584 0.3288 0.7893; neighbours 1 Mo at 1.73 Å, 3 Rb at 2.77–3.02 Å
O ×8 at 0.3313 0.3509 0.4737; neighbours 1 Mo at 1.75 Å, 3 Rb at 2.86–3.35 Å
O ×8 at 0.0064 0.4247 0.8039; neighbours 1 Mo at 1.75 Å, 4 Rb at 2.88–3.17 Å
O ×4 at 0.7801 0.0000 0.9668; neighbours 1 Mo at 1.85 Å, 1 Zr at 2.11 Å, 3 Rb at 2.95–3.62 Å
O ×4 at 0.6482 0.0000 0.5906; neighbours 1 Mo at 1.74 Å, 3 Rb at 2.73–3.34 Å
Volume 696.1 Å³ per formula unit, formation energy -2.318 eV/atom

---

### Rb2ZrMo3O12
Space group C2/c (No. 15), 72 atoms in the conventional cell
Cell: a = 18.371 Å, b = 6.781 Å, c = 10.677 Å, β = 105.28 °
Rb ×8 at 0.6636 0.9522 0.5547; neighbours 10 O at 2.87–3.29 Å
Zr ×4 at 0.0000 0.0000 0.5000; neighbours 6 O at 2.06–2.09 Å
Mo ×8 at 0.8614 0.1032 0.6738; neighbours 5 O at 1.72–2.70 Å
Mo ×4 at 0.0000 0.3928 0.2500; neighbours 4 O at 1.73–1.80 Å
O ×8 at 0.8230 0.8749 0.6262; neighbours 1 Mo at 1.72 Å, 2 Rb at 2.87–2.99 Å
O ×8 at 0.9214 0.1618 0.5668; neighbours 1 Mo at 1.83 Å, 1 Zr at 2.08 Å, 1 Rb at 3.15 Å
O ×8 at 0.9224 0.4610 0.7466; neighbours 2 Mo at 1.73–2.70 Å, 2 Rb at 2.96–3.24 Å
O ×8 at 0.9123 0.0824 0.8447; neighbours 1 Mo at 1.82 Å, 1 Zr at 2.06 Å, 1 Rb at 3.19 Å
O ×8 at 0.9788 0.7547 0.6042; neighbours 1 Mo at 1.80 Å, 1 Zr at 2.09 Å, 1 Rb at 3.06 Å
O ×8 at 0.7853 0.2597 0.6522; neighbours 1 Mo at 1.72 Å, 3 Rb at 3.03–3.29 Å
Volume 320.8 Å³ per formula unit, formation energy -2.381 eV/atom

---

### MoSO6
Space group C2/c (No. 15), 192 atoms in the conventional cell
Cell: a = 26.207 Å, b = 12.175 Å, c = 8.581 Å, β = 104.21 °
Mo ×8 at 0.0781 0.3787 0.1080; neighbours 6 O at 1.67–2.28 Å
Mo ×8 at 0.0841 0.8741 0.0966; neighbours 6 O at 1.67–2.25 Å
Mo ×8 at 0.2581 0.3853 0.7355; neighbours 6 O at 1.67–2.26 Å
S ×8 at 0.2130 0.3702 0.3177; neighbours 4 O at 1.45–1.49 Å
S ×8 at 0.0550 0.1252 0.9725; neighbours 4 O at 1.44–1.49 Å
S ×8 at 0.3775 0.8728 0.7565; neighbours 4 O at 1.44–1.49 Å
O ×8 at 0.0856 0.2817 0.6791; neighbours 1 S at 1.49 Å, 1 Mo at 2.02 Å
O ×8 at 0.2780 0.3709 0.9354; neighbours 1 Mo at 1.68 Å
O ×8 at 0.2501 0.7762 0.1710; neighbours 1 S at 1.49 Å, 1 Mo at 2.04 Å
O ×8 at 0.1051 0.5343 0.1309; neighbours 1 S at 1.48 Å, 1 Mo at 2.02 Å
O ×8 at 0.4797 0.1036 0.0257; neighbours 1 Mo at 1.67 Å
O ×8 at 0.3386 0.8374 0.2747; neighbours 1 S at 1.45 Å, 1 Mo at 2.23 Å
O ×8 at 0.3510 0.3972 0.3576; neighbours 1 Mo at 1.67 Å
O ×8 at 0.0608 0.6271 0.7832; neighbours 1 Mo at 1.67 Å
O ×8 at 0.0856 0.2162 0.0669; neighbours 1 S at 1.49 Å, 1 Mo at 2.03 Å
O ×8 at 0.0010 0.8413 0.4118; neighbours 1 S at 1.44 Å, 1 Mo at 2.25 Å
O ×8 at 0.1187 0.5994 0.4036; neighbours 1 S at 1.44 Å, 1 Mo at 2.28 Å
O ×8 at 0.1755 0.6577 0.2389; neighbours 1 S at 1.45 Å, 1 Mo at 2.23 Å
O ×8 at 0.0805 0.9077 0.3478; neighbours 1 S at 1.45 Å, 1 Mo at 2.22 Å
O ×8 at 0.3146 0.4053 0.6817; neighbours 1 Mo at 1.67 Å
O ×8 at 0.4420 0.5322 0.4134; neighbours 1 S at 1.49 Å, 1 Mo at 2.04 Å
O ×8 at 0.0706 0.8499 0.8986; neighbours 1 Mo at 1.67 Å
O ×8 at 0.2876 0.9083 0.0229; neighbours 1 S at 1.45 Å, 1 Mo at 2.26 Å
O ×8 at 0.2664 0.0426 0.7716; neighbours 1 S at 1.48 Å, 1 Mo at 2.02 Å
Volume 110.6 Å³ per formula unit, formation energy -1.677 eV/atom

---

### MoSb2O6
Space group P-1 (No. 2), 36 atoms in the conventional cell
Cell: a = 7.435 Å, b = 7.461 Å, c = 10.093 Å, α = 70.42 °, β = 70.98 °, γ = 83.14 °
Sb ×2 at 0.5612 0.6224 0.6763; neighbours 3 O at 1.99–2.04 Å
Sb ×2 at 0.9182 0.8761 0.3354; neighbours 4 O at 1.99–2.35 Å
Sb ×2 at 0.8840 0.4190 0.3356; neighbours 4 O at 1.98–2.34 Å
Sb ×2 at 0.3716 0.9360 0.3290; neighbours 4 O at 1.99–2.45 Å
Mo ×2 at 0.2276 0.7187 0.0018; neighbours 6 O at 1.75–2.23 Å
Mo ×2 at 0.7234 0.7775 0.0151; neighbours 6 O at 1.75–2.24 Å
O ×2 at 0.2590 0.4206 0.8168; neighbours 1 Mo at 1.87 Å, 1 Sb at 2.11 Å
O ×2 at 0.8863 0.1899 0.5604; neighbours 3 Sb at 1.99–2.34 Å
O ×2 at 0.4194 0.7752 0.8138; neighbours 1 Mo at 1.91 Å, 1 Sb at 2.04 Å
O ×2 at 0.7759 0.9029 0.8121; neighbours 1 Mo at 1.87 Å, 1 Sb at 2.06 Å
O ×2 at 0.3705 0.7050 0.5678; neighbours 3 Sb at 1.99–2.45 Å
O ×2 at 0.9685 0.2711 0.0610; neighbours 2 Mo at 1.75–2.19 Å
O ×2 at 0.2349 0.0322 0.9338; neighbours 2 Mo at 1.75–2.21 Å
O ×2 at 0.6971 0.8734 0.5637; neighbours 3 Sb at 1.99–2.35 Å
O ×2 at 0.8050 0.6159 0.4356; neighbours 2 Sb at 1.98–2.00 Å
O ×2 at 0.7271 0.5264 0.9400; neighbours 2 Mo at 1.75–2.24 Å
O ×2 at 0.4752 0.7746 0.0606; neighbours 2 Mo at 1.75–2.23 Å
O ×2 at 0.9020 0.2567 0.8160; neighbours 1 Mo at 1.84 Å, 1 Sb at 2.11 Å
Volume 124.7 Å³ per formula unit, formation energy -1.714 eV/atom